# Relaxed crystal structures (calculated, machine-learned potential, ±0.03 eV per atom)

### Li2VP2O8
Space group P2_1/c (No. 14), 52 atoms in the conventional cell
Cell: a = 7.397 Å, b = 12.242 Å, c = 6.178 Å, β = 97.60 °
Li ×4 at 0.9443 0.1140 0.5429; neighbours 5 O at 2.00–2.23 Å
Li ×4 at 0.5984 0.2755 0.1989; neighbours 5 O at 2.03–2.37 Å
V ×4 at 0.7277 0.5798 0.2497; neighbours 6 O at 1.61–2.23 Å
P ×4 at 0.1399 0.6439 0.4621; neighbours 4 O at 1.51–1.62 Å
P ×4 at 0.6710 0.5272 0.7393; neighbours 4 O at 1.50–1.58 Å
O ×4 at 0.2181 0.7561 0.5146; neighbours 1 P at 1.51 Å, 3 Li at 2.00–2.12 Å
O ×4 at 0.1985 0.0372 0.5469; neighbours 1 P at 1.53 Å, 1 V at 2.05 Å, 2 Li at 2.10–2.17 Å
O ×4 at 0.3035 0.5936 0.3428; neighbours 2 P at 1.58–1.62 Å, 1 Li at 2.37 Å
O ×4 at 0.4732 0.5376 0.7744; neighbours 1 P at 1.51 Å, 1 V at 2.06 Å, 1 Li at 2.36 Å
O ×4 at 0.5997 0.6820 0.1675; neighbours 1 V at 1.61 Å, 1 Li at 2.11 Å
O ×4 at 0.8781 0.4257 0.3406; neighbours 1 P at 1.51 Å, 1 Li at 2.02 Å, 1 V at 2.23 Å
O ×4 at 0.2760 0.1024 0.9338; neighbours 1 P at 1.50 Å, 1 V at 1.98 Å
O ×4 at 0.9748 0.8551 0.7875; neighbours 1 P at 1.52 Å, 1 V at 1.98 Å, 1 Li at 2.23 Å
Volume 138.6 Å³ per formula unit, formation energy -33.59 eV per formula unit

---

### Li6V3P8O29
Space group P1 (No. 1), 92 atoms in the conventional cell
Cell: a = 9.586 Å, b = 9.588 Å, c = 13.830 Å, α = 90.11 °, β = 90.12 °, γ = 119.87 °
Li: neighbours 3 to 5 O at 1.80–2.48 Å
V: neighbours 6 O at 1.76–2.03 Å
P: neighbours 4 O at 1.46–1.61 Å
O: neighbours 1 to 2 P at 1.46–1.61 Å, 0 to 2 Li at 1.80–2.48 Å, 0 to 1 V at 1.76–2.03 Å
Volume 551.1 Å³ per formula unit, formation energy -116.50 eV per formula unit

---

### LiVP2O7
Space group C2/c (No. 15), 88 atoms in the conventional cell
Cell: a = 9.389 Å, b = 8.084 Å, c = 13.631 Å, β = 105.80 °
Li ×8 at 0.2940 0.5108 0.6640; neighbours 5 O at 1.83–2.24 Å
V ×8 at 0.2171 0.6160 0.3529; neighbours 5 O at 1.90–2.01 Å
P ×8 at 0.9228 0.2151 0.8600; neighbours 4 O at 1.50–1.56 Å
P ×8 at 0.9592 0.2917 0.0845; neighbours 4 O at 1.46–1.61 Å
O ×8 at 0.0874 0.1974 0.8735; neighbours 1 P at 1.51 Å, 1 V at 2.01 Å, 1 Li at 2.02 Å
O ×8 at 0.1298 0.2873 0.1042; neighbours 1 P at 1.55 Å, 1 V at 1.97 Å, 1 Li at 2.24 Å
O ×8 at 0.8563 0.3620 0.7908; neighbours 1 P at 1.54 Å, 1 V at 1.90 Å, 1 Li at 2.07 Å
O ×8 at 0.0990 0.1669 0.3587; neighbours 1 P at 1.46 Å, 1 Li at 1.83 Å
O ×8 at 0.3410 0.5595 0.8179; neighbours 1 P at 1.50 Å, 1 V at 1.97 Å, 1 Li at 2.06 Å
O ×8 at 0.8940 0.2499 0.9651; neighbours 2 P at 1.56–1.61 Å
O ×8 at 0.0960 0.4686 0.4088; neighbours 1 P at 1.53 Å, 1 V at 1.94 Å
Volume 124.4 Å³ per formula unit, formation energy -27.89 eV per formula unit

---

### Li2V3P5O18
Space group C2/c (No. 15), 112 atoms in the conventional cell
Cell: a = 25.573 Å, b = 4.739 Å, c = 12.440 Å, β = 91.73 °
Li ×8 at 0.6669 0.1405 0.3721; neighbours 3 O at 1.97–2.09 Å
V ×8 at 0.6968 0.5408 0.1219; neighbours 5 O at 1.86–2.06 Å
V ×4 at 0.5000 0.0000 0.0000; neighbours 6 O at 1.91–2.08 Å
P ×8 at 0.5685 0.5000 0.0932; neighbours 4 O at 1.50–1.60 Å
P ×8 at 0.7283 0.5672 0.3729; neighbours 4 O at 1.53 Å
P ×4 at 0.5000 0.7697 0.2500; neighbours 4 O at 1.49–1.59 Å
O ×8 at 0.5238 0.9242 0.3438; neighbours 1 P at 1.49 Å, 1 V at 2.08 Å
O ×8 at 0.5440 0.3265 0.5034; neighbours 1 P at 1.51 Å, 1 V at 1.91 Å
O ×8 at 0.5422 0.5570 0.2060; neighbours 2 P at 1.59 Å
O ×8 at 0.5631 0.1912 0.0698; neighbours 1 P at 1.50 Å, 1 V at 2.02 Å
O ×8 at 0.6246 0.5943 0.1156; neighbours 1 P at 1.52 Å, 1 V at 1.86 Å
O ×8 at 0.6976 0.4419 0.4649; neighbours 1 P at 1.53 Å, 1 V at 1.96 Å, 1 Li at 1.98 Å
O ×8 at 0.6965 0.4581 0.2747; neighbours 1 P at 1.54 Å, 1 V at 1.94 Å, 1 Li at 2.09 Å
O ×8 at 0.7151 0.9641 0.1275; neighbours 1 P at 1.53 Å, 1 V at 2.06 Å
O ×8 at 0.7287 0.8918 0.3782; neighbours 1 P at 1.54 Å, 1 Li at 1.97 Å, 1 V at 2.03 Å
Volume 376.7 Å³ per formula unit, formation energy -70.06 eV per formula unit

---

### LiVP2O7
Space group P2_1/c (No. 14), 44 atoms in the conventional cell
Cell: a = 6.905 Å, b = 8.154 Å, c = 8.915 Å, β = 114.61 °
Li ×4 at 0.7669 0.4525 0.1363; neighbours 4 O at 1.89–2.11 Å
V ×4 at 0.7389 0.4228 0.6113; neighbours 6 O at 1.96–2.12 Å
P ×4 at 0.5497 0.7687 0.2395; neighbours 4 O at 1.47–1.59 Å
P ×4 at 0.0419 0.2706 0.9679; neighbours 4 O at 1.51–1.59 Å
O ×4 at 0.6004 0.8841 0.6755; neighbours 1 P at 1.47 Å, 1 Li at 1.89 Å
O ×4 at 0.8804 0.2438 0.5415; neighbours 1 P at 1.52 Å, 1 V at 1.99 Å, 1 Li at 2.11 Å
O ×4 at 0.9837 0.0958 0.3386; neighbours 1 P at 1.51 Å, 1 Li at 2.02 Å, 1 V at 2.03 Å
O ×4 at 0.3768 0.7572 0.3039; neighbours 1 P at 1.53 Å, 1 V at 1.97 Å, 1 Li at 2.06 Å
O ×4 at 0.5020 0.9132 0.1146; neighbours 1 P at 1.56 Å, 2 V at 2.01–2.12 Å
O ×4 at 0.9067 0.6067 0.5863; neighbours 1 P at 1.51 Å, 1 V at 1.96 Å
O ×4 at 0.7473 0.8432 0.3915; neighbours 2 P at 1.59 Å
Volume 114.1 Å³ per formula unit, formation energy -28.56 eV per formula unit

---

### LiVPO5
Space group P2_1/c (No. 14), 32 atoms in the conventional cell
Cell: a = 6.162 Å, b = 11.025 Å, c = 5.934 Å, β = 100.81 °
Li ×4 at 0.0652 0.4046 0.3810; neighbours 4 O at 1.87–2.37 Å
V ×4 at 0.7096 0.1711 0.5060; neighbours 5 O at 1.67–2.02 Å
P ×4 at 0.7940 0.6011 0.0756; neighbours 4 O at 1.50–1.57 Å
O ×4 at 0.9566 0.8365 0.4450; neighbours 1 P at 1.54 Å, 1 V at 2.02 Å, 1 Li at 2.06 Å
O ×4 at 0.9028 0.5568 0.3083; neighbours 1 P at 1.50 Å, 2 Li at 1.87–1.96 Å
O ×4 at 0.7327 0.2932 0.2834; neighbours 2 V at 1.67–1.91 Å, 1 Li at 2.37 Å
O ×4 at 0.6974 0.0095 0.4216; neighbours 1 P at 1.57 Å, 1 V at 1.85 Å
O ×4 at 0.6027 0.6887 0.0859; neighbours 1 P at 1.53 Å, 1 V at 1.91 Å
Volume 99.0 Å³ per formula unit, formation energy -20.07 eV per formula unit

---

### Li2VP3O10
Space group P2_1/c (No. 14), 64 atoms in the conventional cell
Cell: a = 12.288 Å, b = 7.632 Å, c = 9.913 Å, β = 97.91 °
Li ×4 at 0.7977 0.3835 0.7220; neighbours 5 O at 1.97–2.40 Å
Li ×4 at 0.5592 0.1139 0.0679; neighbours 3 O at 1.85–2.00 Å
V ×4 at 0.8381 0.8279 0.3729; neighbours 6 O at 1.90–2.07 Å
P ×4 at 0.9447 0.5639 0.1852; neighbours 4 O at 1.50–1.64 Å
P ×4 at 0.7425 0.4126 0.0642; neighbours 4 O at 1.49–1.60 Å
P ×4 at 0.6767 0.7851 0.0726; neighbours 4 O at 1.50–1.64 Å
O ×4 at 0.9185 0.6797 0.0633; neighbours 1 P at 1.50 Å, 1 V at 2.01 Å
O ×4 at 0.9399 0.9938 0.2968; neighbours 1 P at 1.50 Å, 1 V at 2.00 Å, 1 Li at 2.03 Å
O ×4 at 0.9205 0.6354 0.3197; neighbours 1 P at 1.51 Å, 1 V at 1.90 Å
O ×4 at 0.8587 0.3993 0.1586; neighbours 2 P at 1.60–1.64 Å, 1 Li at 2.40 Å
O ×4 at 0.7507 0.8726 0.1869; neighbours 1 P at 1.51 Å, 1 Li at 1.97 Å, 1 V at 2.03 Å
O ×4 at 0.7625 0.0581 0.4197; neighbours 1 P at 1.50 Å, 1 V at 2.07 Å, 1 Li at 2.11 Å
O ×4 at 0.7167 0.7038 0.4349; neighbours 1 P at 1.52 Å, 1 V at 1.94 Å
O ×4 at 0.6792 0.5763 0.1129; neighbours 2 P at 1.58–1.64 Å
O ×4 at 0.6863 0.2490 0.0972; neighbours 1 P at 1.49 Å, 2 Li at 1.86–1.99 Å
O ×4 at 0.5610 0.8517 0.0642; neighbours 1 P at 1.50 Å, 2 Li at 1.85–2.00 Å
Volume 230.2 Å³ per formula unit, formation energy -40.72 eV per formula unit

---

### LiVPO5
Space group Pna2_1 (No. 33), 64 atoms in the conventional cell
Cell: a = 12.562 Å, b = 6.210 Å, c = 10.501 Å
Li ×4 at 0.5304 0.9092 0.2739; neighbours 3 O at 1.97–2.20 Å
Li ×4 at 0.6054 0.4956 0.9593; neighbours 4 O at 1.91–2.14 Å
V ×4 at 0.6287 0.5216 0.4796; neighbours 6 O at 1.62–2.22 Å
V ×4 at 0.7584 0.2992 0.2354; neighbours 6 O at 1.64–2.14 Å
P ×4 at 0.4922 0.6634 0.7171; neighbours 4 O at 1.53 Å
P ×4 at 0.6858 0.0214 0.4657; neighbours 4 O at 1.52–1.55 Å
O ×4 at 0.4916 0.4979 0.8255; neighbours 1 P at 1.53 Å, 1 Li at 2.00 Å, 1 V at 2.22 Å
O ×4 at 0.4995 0.5467 0.5880; neighbours 1 P at 1.54 Å, 1 Li at 1.91 Å, 1 V at 1.99 Å
O ×4 at 0.6088 0.1962 0.2173; neighbours 1 P at 1.54 Å, 1 V at 1.99 Å, 1 Li at 2.12 Å
O ×4 at 0.6145 0.8322 0.4258; neighbours 1 P at 1.54 Å, 1 Li at 1.97 Å, 1 V at 2.02 Å
O ×4 at 0.6122 0.2107 0.4908; neighbours 1 P at 1.52 Å, 1 V at 1.94 Å
O ×4 at 0.5826 0.8294 0.7331; neighbours 1 P at 1.54 Å, 1 V at 2.01 Å, 1 Li at 2.20 Å
O ×4 at 0.7329 0.4902 0.3385; neighbours 2 V at 1.64–1.99 Å
O ×4 at 0.7424 0.4665 0.0789; neighbours 1 P at 1.53 Å, 1 V at 1.95 Å, 1 Li at 2.14 Å
O ×4 at 0.7700 0.0686 0.3614; neighbours 1 P at 1.55 Å, 1 Li at 1.93 Å, 1 V at 1.96 Å
O ×4 at 0.7124 0.5552 0.5951; neighbours 2 V at 1.62–2.14 Å
Volume 102.4 Å³ per formula unit, formation energy -20.50 eV per formula unit

# Relaxed crystal structures (±0.03 eV/atom)

V4P2O13
Space group P1 (No. 1), 19 atoms in the conventional cell
Cell: a = 4.818 Å, b = 4.926 Å, c = 8.615 Å, α = 89.21 °, β = 79.45 °, γ = 80.50 °
V ×1 at 0.7488 0.9524 0.6853
V ×1 at 0.9021 0.2014 0.3572
V ×1 at 0.4346 0.4544 0.9423
V ×1 at 0.5721 0.7621 0.3021
P ×1 at 0.9858 0.0062 0.0029
P ×1 at 0.2531 0.4291 0.5861
O ×1 at 0.0139 0.2665 0.5622
O ×1 at 0.8004 0.1487 0.8848
O ×1 at 0.9488 0.4958 0.2717
O ×1 at 0.7030 0.9216 0.4700
O ×1 at 0.5975 0.7196 0.7874
O ×1 at 0.7906 0.0257 0.1716
O ×1 at 0.4161 0.2798 0.7100
O ×1 at 0.4742 0.4350 0.4292
O ×1 at 0.5287 0.5610 0.0998
O ×1 at 0.2540 0.9510 0.3120
O ×1 at 0.0757 0.7055 0.9567
O ×1 at 0.1286 0.7223 0.6351
O ×1 at 0.2316 0.1541 0.0128
Volume 198.2 Å³ per formula unit, formation energy -2.521 eV/atom

Y2Cl3
Space group C2/m (No. 12), 20 atoms in the conventional cell
Cell: a = 14.997 Å, b = 3.806 Å, c = 10.023 Å, β = 118.00 °
Y ×4 at 0.6365 0.5000 0.7917
Y ×4 at 0.4108 0.0000 0.5506
Cl ×4 at 0.4504 0.5000 0.7675
Cl ×4 at 0.7694 0.0000 0.3820
Cl ×4 at 0.3415 0.0000 0.9895
Volume 126.3 Å³ per formula unit, formation energy -2.170 eV/atom

LiMn3B3O9
Space group P-1 (No. 2), 32 atoms in the conventional cell
Cell: a = 6.096 Å, b = 7.581 Å, c = 8.796 Å, α = 112.55 °, β = 106.50 °, γ = 95.78 °
Li ×2 at 0.6535 0.3316 0.0507
Mn ×2 at 0.3447 0.5971 0.5896
Mn ×2 at 0.3023 0.0259 0.7088
Mn ×2 at 0.0366 0.2762 0.9396
B ×2 at 0.6814 0.9579 0.9378
B ×2 at 0.6091 0.3613 0.7292
B ×2 at 0.9413 0.6986 0.3828
O ×2 at 0.5246 0.8805 0.7632
O ×2 at 0.3945 0.5206 0.3652
O ×2 at 0.8292 0.1348 0.0163
O ×2 at 0.3386 0.1557 0.9725
O ×2 at 0.7582 0.4385 0.8994
O ×2 at 0.1124 0.7420 0.5430
O ×2 at 0.4742 0.1780 0.6396
O ×2 at 0.7892 0.5180 0.2892
O ×2 at 0.9429 0.8371 0.3175
Volume 174.9 Å³ per formula unit, formation energy -2.327 eV/atom

# Relaxed crystal structures (±3 kJ/mol per atom)

Li9V6P16O58
Space group P1 (No. 1), 89 atoms in the conventional cell
Cell: a = 9.504 Å, b = 9.547 Å, c = 14.084 Å, α = 87.72 °, β = 86.08 °, γ = 61.06 °
Li: neighbours 4 O at 1.80–2.42 Å
V: neighbours 6 O at 1.75–2.06 Å
P: neighbours 4 O at 1.46–1.64 Å
O: neighbours 1 to 2 P at 1.46–1.64 Å, 0 to 2 Li at 1.80–2.42 Å, 0 to 1 V at 1.75–2.06 Å
Volume 1115.8 Å³ per formula unit, formation energy -20977 kJ/mol

Li5V3P8O29
Space group P1 (No. 1), 90 atoms in the conventional cell
Cell: a = 9.542 Å, b = 9.582 Å, c = 13.967 Å, α = 88.75 °, β = 89.54 °, γ = 60.19 °
Li: neighbours 3 to 5 O at 1.81–2.49 Å
V: neighbours 6 O at 1.74–2.05 Å
P: neighbours 4 O at 1.45–1.63 Å
O: neighbours 1 to 2 P at 1.45–1.63 Å, 0 to 3 Li at 1.81–2.49 Å, 0 to 1 V at 1.74–2.05 Å
Volume 553.9 Å³ per formula unit, formation energy -10744 kJ/mol